# Relaxed crystal structures (calculated, ±1.5 kcal/mol per atom)

### ZnCu3Mo4O12
Space group Imm2 (No. 44), 40 atoms in the conventional cell
Cell: a = 7.508 Å, b = 7.539 Å, c = 7.454 Å
Zn ×2 at 0.5000 0.5000 0.5927; neighbours 4 O at 2.07–2.24 Å
Cu ×2 at 0.0000 0.5000 0.9937; neighbours 4 O at 2.04 Å
Cu ×2 at 0.5000 0.0000 0.9963; neighbours 4 O at 2.07 Å
Cu ×2 at 0.0000 0.0000 0.5028; neighbours 4 O at 2.03–2.06 Å
Mo ×8 at 0.7533 0.2433 0.7486; neighbours 6 O at 1.92–2.03 Å
O ×4 at 0.2126 0.5000 0.6741; neighbours 2 Mo at 2.03 Å, 1 Cu at 2.07 Å, 1 Zn at 2.24 Å
O ×4 at 0.2947 0.0000 0.8089; neighbours 2 Mo at 1.92 Å, 1 Cu at 2.08 Å
O ×8 at 0.8144 0.6984 0.9965; neighbours 2 Mo at 1.95–1.98 Å, 1 Cu at 2.04 Å
O ×4 at 0.0000 0.8098 0.6956; neighbours 2 Mo at 1.94 Å, 1 Cu at 2.03 Å
O ×4 at 0.5000 0.6841 0.7985; neighbours 2 Mo at 2.01 Å, 1 Cu at 2.06 Å, 1 Zn at 2.07 Å
Volume 210.9 Å³ per formula unit, formation energy −704 kcal/mol

### K4MgZn4H16Br12O8
Space group P1 (No. 1), 45 atoms in the conventional cell
Cell: a = 6.574 Å, b = 11.500 Å, c = 12.087 Å, α = 102.17 °, β = 91.79 °, γ = 96.36 °
K ×1 at 0.7369 0.0114 0.2173; neighbours 2 O at 2.81 Å, 7 Br at 3.34–3.77 Å
K ×1 at 0.8311 0.5455 0.5957; neighbours 1 O at 3.01 Å, 6 Br at 3.22–3.49 Å
K ×1 at 0.2646 0.9790 0.8252; neighbours 2 O at 2.70–2.97 Å, 6 Br at 3.34–3.59 Å
K ×1 at 0.2913 0.5440 0.2636; neighbours 2 O at 2.74–2.94 Å, 6 Br at 3.21–4.04 Å
Mg ×1 at 0.9711 0.2868 0.7619; neighbours 2 O at 1.98–2.02 Å, 2 Br at 2.60–3.19 Å
Zn ×1 at 0.2489 0.2048 0.1093; neighbours 1 O at 2.03 Å, 3 Br at 2.35–2.40 Å
Zn ×1 at 0.2461 0.3822 0.6523; neighbours 2 Br at 2.50–2.80 Å
Zn ×1 at 0.7730 0.7751 0.9007; neighbours 1 O at 2.04 Å, 3 Br at 2.37–2.39 Å
Zn ×1 at 0.7964 0.7734 0.3935; neighbours 1 O at 2.00 Å, 3 Br at 2.37–2.40 Å
H ×1 at 0.8912 0.0483 0.7150; neighbours 1 O at 0.97 Å
H ×1 at 0.4839 0.2699 0.2904; neighbours 1 O at 1.00 Å
H ×1 at 0.0648 0.8096 0.2480; neighbours 1 O at 0.98 Å
H ×1 at 0.5201 0.7325 0.7229; neighbours 1 O at 0.99 Å
H ×1 at 0.0198 0.0966 0.6239; neighbours 1 O at 0.99 Å
H ×1 at 0.5844 0.3314 0.1999; neighbours 1 O at 0.97 Å
H ×1 at 0.0677 0.9296 0.3446; neighbours 1 O at 0.98 Å
H ×1 at 0.4610 0.6396 0.7960; neighbours 1 O at 0.97 Å
H ×1 at 0.6881 0.3088 0.9093; neighbours 1 O at 0.97 Å
H ×1 at 0.6287 0.2066 0.4368; neighbours 1 O at 0.97 Å
H ×1 at 0.2305 0.7169 0.0897; neighbours 1 O at 0.97 Å
H ×1 at 0.3245 0.7981 0.6005; neighbours 1 O at 0.97 Å
H ×1 at 0.8854 0.3041 0.9817; neighbours 1 O at 0.97 Å
H ×1 at 0.4089 0.1504 0.3971; neighbours 1 O at 0.98 Å
H ×1 at 0.0044 0.6706 0.0976; neighbours 1 O at 0.97 Å
H ×1 at 0.5467 0.8555 0.6122; neighbours 1 O at 0.97 Å
Br ×1 at 0.3265 0.5233 0.5238; neighbours 1 Zn at 2.50 Å, 3 K at 3.21–3.42 Å
Br ×1 at 0.2623 0.0009 0.1057; neighbours 1 Zn at 2.35 Å, 3 K at 3.34–3.75 Å
Br ×1 at 0.8029 0.5650 0.3224; neighbours 1 Zn at 2.38 Å, 3 K at 3.33–3.39 Å
Br ×1 at 0.7643 0.9829 0.9018; neighbours 1 Zn at 2.39 Å, 3 K at 3.38–3.77 Å
Br ×1 at 0.6290 0.2974 0.6532; neighbours 1 Mg at 2.60 Å, 1 Zn at 2.80 Å, 1 K at 3.23 Å
Br ×1 at 0.9356 0.2796 0.1676; neighbours 1 Zn at 2.39 Å, 2 K at 3.39–3.58 Å
Br ×1 at 0.4717 0.8409 0.3778; neighbours 1 Zn at 2.37 Å, 2 K at 3.42–3.46 Å
Br ×1 at 0.0890 0.6991 0.8504; neighbours 1 Zn at 2.39 Å, 2 K at 3.38–3.49 Å
Br ×1 at 0.3325 0.2722 0.9391; neighbours 1 Zn at 2.40 Å, 1 Mg at 3.19 Å, 1 K at 3.34 Å
Br ×1 at 0.0719 0.1247 0.4474; neighbours 1 K at 3.43 Å
Br ×1 at 0.6357 0.7145 0.0614; neighbours 1 Zn at 2.37 Å, 2 K at 3.51–4.04 Å
Br ×1 at 0.9293 0.8244 0.5875; neighbours 1 Zn at 2.40 Å, 2 K at 3.22–3.59 Å
O ×1 at 0.4518 0.3108 0.2279; neighbours 2 H at 0.97–1.00 Å, 1 Zn at 2.03 Å, 1 K at 2.94 Å
O ×1 at 0.9965 0.1107 0.7056; neighbours 2 H at 0.97–0.99 Å, 1 Mg at 2.02 Å, 1 K at 2.97 Å
O ×1 at 0.5787 0.6819 0.7697; neighbours 2 H at 0.97–0.99 Å, 1 Zn at 2.04 Å, 1 K at 3.01 Å
O ×1 at 0.9818 0.8591 0.3006; neighbours 2 H at 0.98 Å, 1 Zn at 2.00 Å, 1 K at 2.82 Å
O ×1 at 0.5399 0.1769 0.3690; neighbours 2 H at 0.97 Å, 1 K at 2.81 Å
O ×1 at 0.8363 0.3138 0.9079; neighbours 2 H at 0.97 Å, 1 Mg at 1.98 Å
O ×1 at 0.4344 0.8337 0.6565; neighbours 2 H at 0.97 Å, 1 K at 2.70 Å
O ×1 at 0.1340 0.6921 0.1414; neighbours 2 H at 0.97 Å, 1 K at 2.74 Å
Volume 886.4 Å³ per formula unit, formation energy −1310 kcal/mol

### K3SbSe3
Space group P2_13 (No. 198), 28 atoms in the conventional cell
Cell: a = 9.690 Å
K ×4 at 0.3199 0.6801 0.1801; neighbours 6 Se at 3.23–3.40 Å
K ×4 at 0.6862 0.8138 0.1862; neighbours 6 Se at 3.24–3.38 Å
K ×4 at 0.9238 0.5762 0.4238; neighbours 6 Se at 3.46–3.54 Å
Sb ×4 at 0.5310 0.5310 0.5310; neighbours 3 Se at 2.56 Å
Se ×12 at 0.7211 0.1055 0.9975; neighbours 1 Sb at 2.56 Å, 6 K at 3.23–3.54 Å
Volume 227.4 Å³ per formula unit, formation energy −178 kcal/mol

### YBiO3
Space group R-3 (No. 148), 30 atoms in the conventional cell
Cell: a = 6.016 Å, c = 14.574 Å
Y ×6 at 0.0000 0.0000 0.8615; neighbours 6 O at 2.23–2.34 Å
Bi ×6 at 0.0000 0.0000 0.6431; neighbours 6 O at 2.20–2.56 Å
O ×18 at 0.7568 0.7107 0.2543; neighbours 2 Bi at 2.20–2.56 Å, 2 Y at 2.23–2.34 Å
Volume 76.1 Å³ per formula unit, formation energy −290 kcal/mol

### MgFeO3
Space group Amm2 (No. 38), 10 atoms in the conventional cell
Cell: a = 3.249 Å, b = 3.676 Å, c = 9.539 Å
Mg ×2 at 0.5000 0.5000 0.1597; neighbours 6 O at 1.99–2.22 Å
Fe ×2 at 0.0000 0.5000 0.4697; neighbours 5 O at 1.74–1.94 Å
O ×2 at 0.5000 0.0000 0.0811; neighbours 2 Fe at 1.94 Å, 2 Mg at 1.99 Å
O ×2 at 0.0000 0.5000 0.0019; neighbours 2 Fe at 1.86 Å, 2 Mg at 2.22 Å
O ×2 at 0.0000 0.5000 0.2876; neighbours 1 Fe at 1.74 Å, 2 Mg at 2.03 Å
Volume 57.0 Å³ per formula unit, formation energy −223 kcal/mol

### MgZnCu2SnS4
Space group P1 (No. 1), 9 atoms in the conventional cell
Cell: a = 5.805 Å, b = 5.872 Å, c = 6.226 Å, α = 112.38 °, β = 113.78 °, γ = 95.30 °
Mg ×1 at 0.9370 0.0667 0.5269; neighbours 4 S at 2.46–2.58 Å
Zn ×1 at 0.0432 0.9741 0.0288; neighbours 4 S at 2.33–2.45 Å
Cu ×1 at 0.5557 0.3430 0.3871; neighbours 4 S at 2.27–2.61 Å
Cu ×1 at 0.1990 0.6413 0.4084; neighbours 3 S at 2.29–2.35 Å
Sn ×1 at 0.6291 0.3997 0.9831; neighbours 6 S at 2.66–3.23 Å
S ×1 at 0.3566 0.0581 0.4751; neighbours 2 Cu at 2.30–2.35 Å, 1 Zn at 2.45 Å, 1 Mg at 2.58 Å, 1 Sn at 2.66 Å
S ×1 at 0.9327 0.6690 0.6006; neighbours 2 Cu at 2.27–2.29 Å, 1 Zn at 2.34 Å, 1 Mg at 2.55 Å, 1 Sn at 3.13 Å
S ×1 at 0.6604 0.9817 0.0676; neighbours 1 Zn at 2.33 Å, 1 Mg at 2.46 Å, 1 Cu at 2.61 Å, 2 Sn at 2.71–3.23 Å
S ×1 at 0.1862 0.3664 0.0225; neighbours 2 Cu at 2.29–2.48 Å, 1 Zn at 2.40 Å, 1 Mg at 2.55 Å, 2 Sn at 2.68–3.17 Å
Volume 171.8 Å³ per formula unit, formation energy −135 kcal/mol

### UCuSb2
Space group P4/nmm (No. 129), 8 atoms in the conventional cell, origin choice 2
Cell: a = 4.285 Å, c = 9.769 Å
U ×2 at 0.2500 0.2500 0.7532; neighbours 9 Sb at 3.16–4.05 Å, 4 Cu at 3.27 Å, 4 U at 4.28 Å
Cu ×2 at 0.7500 0.2500 0.5000; neighbours 4 Sb at 2.66 Å, 4 Cu at 3.03 Å, 4 U at 3.27 Å
Sb ×2 at 0.7500 0.2500 0.0000; neighbours 4 Sb at 3.03 Å, 4 U at 3.23 Å
Sb ×2 at 0.2500 0.2500 0.3384; neighbours 4 Cu at 2.66 Å, 5 U at 3.16–4.05 Å
Volume 89.7 Å³ per formula unit, formation energy −48 kcal/mol

### Sr4LaCl11
Space group Imm2 (No. 44), 32 atoms in the conventional cell
Cell: a = 4.735 Å, b = 35.758 Å, c = 5.067 Å
Sr ×4 at 0.5000 0.6046 0.5125; neighbours 9 Cl at 2.87–3.74 Å
Sr ×4 at 0.5000 0.7987 0.5133; neighbours 8 Cl at 2.94–3.07 Å
La ×2 at 0.0000 0.5000 0.8572; neighbours 10 Cl at 2.83–3.82 Å
Cl ×4 at 0.5000 0.6504 0.0133; neighbours 4 Sr at 2.99–3.02 Å
Cl ×4 at 0.5000 0.8446 0.0137; neighbours 4 Sr at 2.99–3.02 Å
Cl ×4 at 0.0000 0.7499 0.5133; neighbours 4 Sr at 2.94–3.07 Å
Cl ×4 at 0.0000 0.5591 0.4857; neighbours 2 La at 2.83–3.82 Å, 2 Sr at 2.87 Å
Cl ×4 at 0.0000 0.9458 0.5065; neighbours 2 Sr at 3.08–3.13 Å, 2 La at 3.15 Å
Cl ×2 at 0.0000 0.0000 0.0287; neighbours 2 La at 2.89 Å, 2 Sr at 3.74 Å
Volume 428.9 Å³ per formula unit, formation energy −1028 kcal/mol